# Relaxed crystal structure (computed, ±3 kJ/mol per atom)

### Li3BiO3
Space group I-43m (No. 217), 56 atoms in the conventional cell
Cell: a = 8.768 Å
Li ×24 at 0.3772 0.6228 0.0847
Bi ×8 at 0.3587 0.6413 0.6413
O ×24 at 0.3698 0.6302 0.8724
Volume 84.3 Å³ per formula unit, formation energy -1184 kJ/mol
Same arrangement of atoms: Li3SbO3, Na3BiO3